Relaxed crystal structures (computed, from a machine-learned potential, ±1.2 kcal/mol per atom)

Li2Se
Space group Fm-3m (No. 225), 12 atoms in the conventional cell
Cell: a = 5.940 Å
Li ×8 at 0.7500 0.2500 0.2500; neighbours 4 Se at 2.57 Å
Se ×4 at 0.0000 0.5000 0.5000; neighbours 8 Li at 2.57 Å
Volume 52.4 Å³ per formula unit, formation energy -101 kcal/mol
Same arrangement of atoms: CuAs2, LaH2, UN2, Li2O

---

La3Ho
Space group I4/mmm (No. 139), 8 atoms in the conventional cell
Cell: a = 5.199 Å, c = 10.431 Å
La ×4 at 0.5000 0.0000 0.7500; neighbours 8 La at 3.68 Å, 4 Ho at 3.68 Å
La ×2 at 0.0000 0.0000 0.5000; neighbours 4 Ho at 3.68 Å, 8 La at 3.68 Å
Ho ×2 at 0.5000 0.5000 0.5000; neighbours 12 La at 3.68 Å
Volume 141.0 Å³ per formula unit, formation energy 3 kcal/mol
Same arrangement of atoms: KSm3, Sr3Ca, Tb3Eu, YbAc3

---

CeZn3
Space group Cmcm (No. 63), 16 atoms in the conventional cell
Cell: a = 4.590 Å, b = 10.374 Å, c = 6.553 Å
Ce ×4 at 0.0000 0.9001 0.2500; neighbours 15 Zn at 3.06–3.47 Å, 8 Ce at 3.88–5.07 Å
Zn ×8 at 0.5000 0.8802 0.9416; neighbours 5 Zn at 2.51–2.75 Å, 5 Ce at 3.06–3.47 Å
Zn ×4 at 0.0000 0.2016 0.2500; neighbours 6 Zn at 2.74 Å, 5 Ce at 3.08–3.44 Å
Volume 78.0 Å³ per formula unit, formation energy -32 kcal/mol

* * *

Relaxed crystal structures (±6 kJ/mol per atom)

### Nb6Fe7
Space group R-3m (No. 166), 39 atoms in the conventional cell
Cell: a = 4.883 Å, c = 26.729 Å
Nb ×6 at 0.0000 0.0000 0.8332; neighbours 9 Nb at 2.82–3.10 Å, 6 Fe at 2.83 Å
Nb ×6 at 0.6667 0.3333 0.9843; neighbours 4 Nb at 2.75–2.94 Å, 12 Fe at 2.80–2.91 Å
Nb ×6 at 0.6667 0.3333 0.8815; neighbours 8 Nb at 2.57–3.10 Å, 6 Fe at 2.71 Å
Fe ×3 at 0.3333 0.6667 0.6667; neighbours 6 Fe at 2.45 Å, 6 Nb at 2.85 Å
Fe ×18 at 0.1662 0.8338 0.7414; neighbours 5 Fe at 2.43 Å, 7 Nb at 2.71–2.91 Å
Volume 183.9 Å³ per formula unit, formation energy -145 kJ/mol

---

### Ba2MgInNbO6
Space group R3m (No. 160), 33 atoms in the conventional cell
Cell: a = 6.092 Å, c = 17.423 Å
Ba ×3 at 0.3333 0.6667 0.9405; neighbours 9 O at 2.83–3.12 Å
Ba ×3 at 0.0000 0.0000 0.6854; neighbours 9 O at 2.60–3.19 Å
Mg ×3 at 0.0000 0.0000 0.9075; neighbours 3 O at 1.87 Å
Nb ×3 at 0.3333 0.6667 0.7426; neighbours 3 O at 1.86 Å
In ×3 at 0.6667 0.3333 0.8283; neighbours 6 O at 2.10–2.27 Å
O ×9 at 0.5094 0.0187 0.7391; neighbours 1 Nb at 1.86 Å, 1 In at 2.27 Å, 3 Ba at 2.83–3.19 Å
O ×9 at 0.8228 0.1772 0.9030; neighbours 1 Mg at 1.87 Å, 1 In at 2.10 Å, 3 Ba at 2.60–3.12 Å
Volume 186.7 Å³ per formula unit, formation energy -2554 kJ/mol

---

### NpRe2
Space group P6_3/mmc (No. 194), 12 atoms in the conventional cell
Cell: a = 5.347 Å, c = 8.795 Å
Np ×4 at 0.3333 0.6667 0.4363; neighbours 12 Re at 3.14 Å, 4 Np at 3.28 Å
Re ×2 at 0.0000 0.0000 0.5000; neighbours 6 Re at 2.71 Å, 6 Np at 3.14 Å
Re ×6 at 0.8297 0.1703 0.2500; neighbours 6 Re at 2.62–2.73 Å, 6 Np at 3.14 Å
Volume 54.5 Å³ per formula unit, formation energy 8 kJ/mol

---

### TaO2
Space group P4_2/mnm (No. 136), 6 atoms in the conventional cell
Cell: a = 4.939 Å, c = 2.858 Å
Ta ×2 at 0.0000 0.0000 0.5000; neighbours 6 O at 2.00–2.07 Å, 2 Ta at 2.86 Å
O ×4 at 0.7142 0.2858 0.5000; neighbours 3 Ta at 2.00–2.07 Å
Volume 34.9 Å³ per formula unit, formation energy -806 kJ/mol

---

### Ca2Al4Si8O33
Space group P1 (No. 1), 47 atoms in the conventional cell
Cell: a = 7.398 Å, b = 9.843 Å, c = 9.892 Å, α = 85.87 °, β = 75.62 °, γ = 76.32 °
Ca ×1 at 0.2899 0.7501 0.7428; neighbours 7 O at 2.27–3.04 Å
Ca ×1 at 0.7103 0.2503 0.2542; neighbours 7 O at 2.30–2.94 Å
Al ×1 at 0.2751 0.8316 0.4402; neighbours 4 O at 1.71–1.79 Å
Al ×1 at 0.2728 0.4433 0.8301; neighbours 4 O at 1.72–1.79 Å
Al ×1 at 0.7274 0.1735 0.5617; neighbours 4 O at 1.71–1.79 Å
Al ×1 at 0.7296 0.5604 0.1736; neighbours 4 O at 1.71–1.79 Å
Si ×1 at 0.8622 0.8551 0.6256; neighbours 4 O at 1.59–1.63 Å
Si ×1 at 0.8618 0.6258 0.8527; neighbours 4 O at 1.59–1.63 Å
Si ×1 at 0.1384 0.1506 0.3778; neighbours 4 O at 1.59–1.63 Å
Si ×1 at 0.1391 0.3785 0.1517; neighbours 4 O at 1.59–1.63 Å
Si ×1 at 0.6896 0.6940 0.4591; neighbours 4 O at 1.58–1.64 Å
Si ×1 at 0.6869 0.4640 0.6891; neighbours 4 O at 1.58–1.64 Å
Si ×1 at 0.3138 0.3115 0.5446; neighbours 4 O at 1.58–1.64 Å
Si ×1 at 0.3156 0.5403 0.3169; neighbours 4 O at 1.58–1.64 Å
O ×1 at 0.7906 0.7697 0.7689; neighbours 2 Si at 1.63 Å
O ×1 at 0.2100 0.2314 0.2311; neighbours 2 Si at 1.63 Å
O ×1 at 0.0925 0.8397 0.5984; neighbours 1 Si at 1.63 Å, 1 Al at 1.79 Å, 1 Ca at 2.28 Å
O ×1 at 0.0919 0.6011 0.8356; neighbours 1 Si at 1.63 Å, 1 Al at 1.79 Å, 1 Ca at 2.30 Å
O ×1 at 0.9090 0.1647 0.4033; neighbours 1 Si at 1.63 Å, 1 Al at 1.79 Å, 1 Ca at 2.32 Å
O ×1 at 0.9098 0.4025 0.1669; neighbours 1 Si at 1.63 Å, 1 Al at 1.79 Å, 1 Ca at 2.32 Å
O ×1 at 0.4675 0.7755 0.5239; neighbours 1 Si at 1.64 Å, 1 Al at 1.78 Å, 1 Ca at 2.27 Å
O ×1 at 0.4648 0.5296 0.7705; neighbours 1 Si at 1.64 Å, 1 Al at 1.78 Å, 1 Ca at 2.29 Å
O ×1 at 0.5342 0.2274 0.4782; neighbours 1 Si at 1.64 Å, 1 Al at 1.78 Å, 1 Ca at 2.30 Å
O ×1 at 0.5362 0.4747 0.2318; neighbours 1 Si at 1.64 Å, 1 Al at 1.78 Å, 1 Ca at 2.31 Å
O ×1 at 0.8275 0.7848 0.4941; neighbours 2 Si at 1.62 Å
O ×1 at 0.8261 0.4961 0.7794; neighbours 2 Si at 1.62 Å
O ×1 at 0.1713 0.2266 0.5062; neighbours 2 Si at 1.62 Å
O ×1 at 0.1721 0.5036 0.2329; neighbours 2 Si at 1.61 Å
O ×1 at 0.7467 0.0131 0.6432; neighbours 1 Si at 1.59 Å, 1 Al at 1.71 Å
O ×1 at 0.7471 0.6383 0.0115; neighbours 1 Si at 1.59 Å, 1 Al at 1.72 Å
O ×1 at 0.2597 0.9938 0.3623; neighbours 1 Si at 1.59 Å, 1 Al at 1.71 Å
O ×1 at 0.2575 0.3693 0.9938; neighbours 1 Si at 1.59 Å, 1 Al at 1.72 Å
O ×1 at 0.7255 0.5433 0.5386; neighbours 2 Si at 1.62 Å
O ×1 at 0.2831 0.4649 0.4696; neighbours 2 Si at 1.62 Å
O ×1 at 0.2791 0.7044 0.3300; neighbours 1 Si at 1.58 Å, 1 Al at 1.71 Å
O ×1 at 0.2752 0.3268 0.7083; neighbours 1 Si at 1.58 Å, 1 Al at 1.72 Å
O ×1 at 0.7217 0.3007 0.6725; neighbours 1 Si at 1.58 Å, 1 Al at 1.71 Å
O ×1 at 0.7276 0.6759 0.2960; neighbours 1 Si at 1.58 Å, 1 Al at 1.71 Å
O ×1 at 0.3243 0.6951 0.0432; neighbours 1 O at 1.21 Å, 1 Ca at 3.04 Å
O ×1 at 0.9362 0.1784 0.8889; neighbours 1 O at 1.20 Å
O ×1 at 0.9125 0.8893 0.0873; neighbours 1 O at 1.21 Å
O ×1 at 0.9299 0.9662 0.1705; neighbours 1 O at 1.21 Å, 1 Ca at 2.94 Å
O ×1 at 0.3705 0.0636 0.8616; neighbours 1 O at 1.20 Å
O ×1 at 0.5378 0.0872 0.1533; neighbours 1 Ca at 2.65 Å
O ×1 at 0.7845 0.2201 0.9697; neighbours 1 O at 1.20 Å, 1 Ca at 2.75 Å
O ×1 at 0.3240 0.0090 0.7746; neighbours 1 O at 1.20 Å, 1 Ca at 2.67 Å
O ×1 at 0.3413 0.8043 0.9838; neighbours 1 O at 1.21 Å, 1 Ca at 2.62 Å
Volume 677.9 Å³ per formula unit, formation energy -11783 kJ/mol

---

### Ca2CrFeO5
Space group Pnma (No. 62), 36 atoms in the conventional cell
Cell: a = 5.381 Å, b = 14.524 Å, c = 5.564 Å
Ca ×8 at 0.5210 0.8935 0.0227; neighbours 8 O at 2.32–2.98 Å
Cr ×4 at 0.5000 0.0000 0.5000; neighbours 6 O at 1.95–2.05 Å
Fe ×4 at 0.5541 0.7500 0.5659; neighbours 4 O at 1.84–1.91 Å
O ×8 at 0.5240 0.3619 0.5712; neighbours 1 Fe at 1.84 Å, 1 Cr at 2.05 Å, 3 Ca at 2.32–2.98 Å
O ×8 at 0.7635 0.9830 0.7366; neighbours 2 Cr at 1.95 Å, 4 Ca at 2.39–2.71 Å
O ×4 at 0.9046 0.7500 0.6237; neighbours 2 Fe at 1.91 Å, 2 Ca at 2.32 Å
Volume 108.7 Å³ per formula unit, formation energy -2287 kJ/mol